Relaxed crystal structure (computed, ±0.7 kcal/mol per atom)

### Li7Cr3TiP6O24
Space group P1 (No. 1), 41 atoms in the conventional cell
Cell: a = 8.216 Å, b = 8.324 Å, c = 8.778 Å, α = 90.60 °, β = 116.71 °, γ = 119.17 °
Li ×1; neighbours 3 O at 1.89–1.92 Å
Li ×1; neighbours 5 O at 1.90–2.40 Å
Li ×1; neighbours 4 O at 1.95–2.26 Å
Li ×1; neighbours 3 O at 1.96–2.03 Å
Li ×1; neighbours 4 O at 1.91–2.09 Å
Li ×1; neighbours 4 O at 1.89–2.04 Å
Li ×1; neighbours 5 O at 1.99–2.25 Å
Ti ×1; neighbours 6 O at 1.97–2.11 Å
Cr ×1; neighbours 6 O at 2.02–2.36 Å
Cr ×1; neighbours 6 O at 1.92–2.05 Å
Cr ×1; neighbours 6 O at 1.96–1.99 Å
P ×1; neighbours 4 O at 1.51–1.55 Å
P ×1; neighbours 4 O at 1.51–1.55 Å
P ×1; neighbours 4 O at 1.52–1.55 Å
P ×1; neighbours 4 O at 1.50–1.56 Å
P ×1; neighbours 4 O at 1.52–1.56 Å
P ×1; neighbours 4 O at 1.52–1.54 Å
O ×1; neighbours 1 P at 1.51 Å, 2 Li at 1.90–2.25 Å, 1 Cr at 2.36 Å
O ×1; neighbours 1 P at 1.53 Å, 1 Ti at 1.97 Å
O ×1; neighbours 1 P at 1.54 Å, 1 Li at 1.90 Å, 1 Cr at 1.98 Å
O ×1; neighbours 1 P at 1.55 Å, 1 Cr at 1.96 Å, 2 Li at 2.09–2.40 Å
O ×1; neighbours 1 P at 1.51 Å, 1 Li at 1.89 Å, 1 Cr at 2.06 Å
O ×1; neighbours 1 P at 1.53 Å, 1 Cr at 1.97 Å, 1 Li at 1.98 Å
O ×1; neighbours 1 P at 1.55 Å, 1 Cr at 1.94 Å, 1 Li at 2.04 Å
O ×1; neighbours 1 P at 1.54 Å, 1 Li at 1.98 Å, 1 Cr at 1.99 Å
O ×1; neighbours 1 P at 1.50 Å, 1 Li at 1.92 Å, 1 Cr at 2.27 Å
O ×1; neighbours 1 P at 1.55 Å, 2 Li at 1.91–2.23 Å, 1 Ti at 2.11 Å
O ×1; neighbours 1 P at 1.55 Å, 1 Cr at 1.92 Å, 1 Li at 2.19 Å
O ×1; neighbours 1 P at 1.52 Å, 1 Li at 2.05 Å, 1 Cr at 2.07 Å
O ×1; neighbours 1 P at 1.52 Å, 1 Ti at 2.01 Å, 1 Li at 2.26 Å
O ×1; neighbours 1 P at 1.54 Å, 1 Cr at 1.96 Å, 1 Li at 1.97 Å
O ×1; neighbours 1 P at 1.52 Å, 1 Li at 1.95 Å, 1 Cr at 2.07 Å
O ×1; neighbours 1 P at 1.52 Å, 1 Ti at 2.09 Å, 1 Li at 2.29 Å
O ×1; neighbours 1 P at 1.56 Å, 2 Li at 2.02 Å, 1 Cr at 2.03 Å
O ×1; neighbours 1 P at 1.54 Å, 1 Cr at 1.96 Å, 1 Li at 2.06 Å
O ×1; neighbours 1 P at 1.56 Å, 2 Li at 2.03–2.04 Å, 1 Cr at 2.05 Å
O ×1; neighbours 1 P at 1.53 Å, 1 Li at 1.99 Å, 1 Ti at 2.04 Å
O ×1; neighbours 1 P at 1.54 Å, 1 Li at 1.96 Å, 1 Cr at 1.98 Å
O ×1; neighbours 1 P at 1.52 Å, 1 Li at 1.99 Å, 1 Cr at 2.02 Å
O ×1; neighbours 1 P at 1.54 Å, 1 Li at 1.96 Å, 1 Cr at 2.00 Å
O ×1; neighbours 1 P at 1.54 Å, 1 Li at 1.89 Å, 1 Ti at 2.09 Å
Volume 447.5 Å³ per formula unit, formation energy -2450 kcal/mol